Relaxed crystal structures (calculated, machine-learned potential, ±1.2 kcal/mol per atom)

### MgPt5P
Space group P4/mmm (No. 123), 7 atoms in the conventional cell
Cell: a = 3.888 Å, c = 6.886 Å
Mg ×1 at 0.0000 0.0000 0.0000; neighbours 12 Pt at 2.75–2.79 Å
P ×1 at 0.5000 0.5000 0.5000; neighbours 8 Pt at 2.42 Å
Pt ×1 at 0.5000 0.5000 0.0000; neighbours 4 Mg at 2.75 Å, 8 Pt at 2.79 Å
Pt ×4 at 0.0000 0.5000 0.2916; neighbours 2 P at 2.42 Å, 7 Pt at 2.75–2.87 Å, 2 Mg at 2.79 Å
Volume 104.1 Å³ per formula unit, formation energy -87 kcal/mol

### NaDyTl2
Space group Fm-3m (No. 225), 16 atoms in the conventional cell
Cell: a = 7.418 Å
Na ×4 at 0.5000 0.5000 0.5000; neighbours 8 Tl at 3.21 Å, 6 Dy at 3.71 Å
Dy ×4 at 0.0000 0.0000 0.0000; neighbours 8 Tl at 3.21 Å, 6 Na at 3.71 Å
Tl ×8 at 0.7500 0.7500 0.7500; neighbours 4 Na at 3.21 Å, 4 Dy at 3.21 Å
Volume 102.0 Å³ per formula unit, formation energy -30 kcal/mol